# Relaxed crystal structures (calculated, machine-learned potential, ±1.2 kcal/mol per atom)

### CH5ClN2S
Space group P4_12_12 (No. 92), 80 atoms in the conventional cell
Cell: a = 7.426 Å, c = 18.359 Å
H ×8 at 0.3839 0.8316 0.2046; neighbours 1 N at 1.02 Å
H ×8 at 0.3432 0.6066 0.6427; neighbours 1 S at 1.35 Å
H ×8 at 0.2252 0.5083 0.2126; neighbours 1 N at 1.02 Å
H ×8 at 0.8022 0.7727 0.2935; neighbours 1 N at 1.02 Å
H ×8 at 0.4288 0.6736 0.5345; neighbours 1 N at 1.02 Å
C ×8 at 0.3425 0.1671 0.7035; neighbours 2 N at 1.31 Å, 1 S at 1.74 Å
S ×8 at 0.1050 0.3386 0.3881; neighbours 1 H at 1.35 Å, 1 C at 1.74 Å
N ×8 at 0.5015 0.1865 0.7343; neighbours 2 H at 1.02 Å, 1 C at 1.32 Å
N ×8 at 0.1918 0.1925 0.2599; neighbours 2 H at 1.02 Å, 1 C at 1.31 Å
Cl ×8 at 0.8505 0.1299 0.6374
Volume 126.6 Å³ per formula unit, formation energy -76 kcal/mol

---

### CH4ClN2S
Space group Pbca (No. 61), 144 atoms in the conventional cell
Cell: a = 8.686 Å, b = 10.404 Å, c = 19.727 Å
H ×8 at 0.4519 0.7953 0.4838; neighbours 1 N at 1.02 Å
H ×8 at 0.4512 0.8589 0.4018; neighbours 1 N at 1.02 Å
H ×8 at 0.2830 0.8638 0.5642; neighbours 1 N at 1.02 Å
H ×8 at 0.1772 0.0074 0.5499; neighbours 1 N at 1.02 Å
H ×8 at 0.1008 0.8212 0.2683; neighbours 1 N at 1.03 Å
H ×8 at 0.1157 0.8778 0.3519; neighbours 1 N at 1.02 Å
H ×8 at 0.3732 0.0333 0.2007; neighbours 1 N at 1.02 Å
H ×8 at 0.2667 0.8918 0.1852; neighbours 1 N at 1.02 Å
C ×8 at 0.3103 0.9446 0.4721; neighbours 2 N at 1.31 Å, 1 S at 1.77 Å
C ×8 at 0.2607 0.9572 0.2816; neighbours 2 N at 1.30–1.32 Å, 1 S at 1.78 Å
S ×8 at 0.2292 0.0664 0.4203; neighbours 1 C at 1.77 Å, 1 S at 2.03 Å
S ×8 at 0.3625 0.0635 0.3360; neighbours 1 C at 1.78 Å, 1 S at 2.03 Å
N ×8 at 0.4180 0.8662 0.4512; neighbours 2 H at 1.02 Å, 1 C at 1.31 Å
N ×8 at 0.2518 0.9382 0.5335; neighbours 2 H at 1.02 Å, 1 C at 1.31 Å
N ×8 at 0.1540 0.8796 0.3031; neighbours 2 H at 1.02 Å, 1 C at 1.30 Å
N ×8 at 0.3065 0.9592 0.2180; neighbours 2 H at 1.02 Å, 1 C at 1.32 Å
Cl ×8 at 0.4366 0.6845 0.5764
Cl ×8 at 0.0365 0.7218 0.1782
Volume 111.4 Å³ per formula unit, formation energy -64 kcal/mol

---

### C5H10ClN3S2Se
Space group Pbca (No. 61), 176 atoms in the conventional cell
Cell: a = 8.788 Å, b = 11.341 Å, c = 21.854 Å
H ×8 at 0.8982 0.9740 0.8372; neighbours 1 C at 1.09 Å
H ×8 at 0.7967 0.2891 0.6015; neighbours 1 C at 1.09 Å
H ×8 at 0.2110 0.7663 0.8176; neighbours 1 C at 1.09 Å
H ×8 at 0.1486 0.5098 0.3808; neighbours 1 N at 1.04 Å
H ×8 at 0.2118 0.5221 0.7892; neighbours 1 C at 1.09 Å
H ×8 at 0.5492 0.1694 0.3103; neighbours 1 C at 1.09 Å
H ×8 at 0.8476 0.8593 0.6455; neighbours 1 C at 1.08 Å
H ×8 at 0.4430 0.8608 0.6094; neighbours 1 C at 1.09 Å
H ×8 at 0.3474 0.0669 0.2491; neighbours 1 C at 1.09 Å
H ×8 at 0.4047 0.9304 0.2811; neighbours 1 C at 1.09 Å
C ×8 at 0.8795 0.2584 0.3410; neighbours 1 N at 1.17 Å, 1 S at 1.69 Å
C ×8 at 0.5314 0.3969 0.8457; neighbours 3 H at 1.09 Å, 1 N at 1.48 Å
C ×8 at 0.4517 0.5734 0.6043; neighbours 1 N at 1.16 Å, 1 S at 1.68 Å
C ×8 at 0.6701 0.9941 0.7133; neighbours 3 H at 1.09 Å, 1 N at 1.48 Å
C ×8 at 0.7694 0.3288 0.6454; neighbours 3 H at 1.08 Å, 1 N at 1.48 Å
Se ×8 at 0.8391 0.1198 0.9641; neighbours 2 S at 2.25 Å
S ×8 at 0.6267 0.7912 0.9137; neighbours 1 C at 1.69 Å, 1 Se at 2.25 Å
S ×8 at 0.5838 0.1309 0.9653; neighbours 1 C at 1.68 Å, 1 Se at 2.25 Å
N ×8 at 0.8693 0.0675 0.1555; neighbours 1 H at 1.04 Å, 3 C at 1.48 Å
N ×8 at 0.0218 0.4647 0.1526; neighbours 1 C at 1.16 Å
N ×8 at 0.1157 0.7873 0.2102; neighbours 1 C at 1.17 Å
Cl ×8 at 0.3207 0.5919 0.9598
Volume 272.3 Å³ per formula unit, formation energy -34 kcal/mol


# Crystal structures of C2NCl (±3 kJ/mol)

1) I-42m, 77.5 Å³ per formula unit, relative energy 0.0 kJ/mol; a = 6.979 Å, c = 12.727 Å
   C (0.807, 0.193, 0.079): 1 N at 1.18 Å
   C (0.568, 0.568, 0.246): 1 C at 1.35 Å, 1 N at 1.37 Å, 1 Cl at 1.70 Å
   N (0.863, 0.137, 0.161): 2 C at 1.18–1.37 Å
   Cl (0.662, 0.338, 0.866): 1 C at 1.70 Å
2) P-1, 77.3 Å³ per formula unit, relative energy 254.1 kJ/mol; a = 4.618 Å, b = 5.013 Å, c = 7.196 Å, α = 100.3 °, β = 107.4 °, γ = 94.8 °
   C (0.377, 0.657, 0.846): 1 N at 1.19 Å
   C (0.256, 0.223, 0.334): 1 N at 1.35 Å, 1 Cl at 1.71 Å
   N (0.558, 0.739, 0.774): 2 C at 1.19–1.35 Å
   Cl (0.880, 0.118, 0.713): 1 C at 1.71 Å